Crystal structures (calculated, from a machine-learned potential, ±3 kJ/mol per atom)

### Li7CoMn4O12
Space group P1 (No. 1), 48 atoms in the conventional cell
Cell: a = 4.997 Å, b = 8.496 Å, c = 10.010 Å, α = 89.98 °, β = 81.35 °, γ = 73.42 °
Li ×1 at 0.0016 0.8329 0.2510
Li ×1 at 0.9987 0.8336 0.7499
Li ×1 at 0.5240 0.9106 0.1265
Li ×1 at 0.4948 0.9129 0.6302
Li ×1 at 0.4804 0.7531 0.3771
Li ×1 at 0.4978 0.7549 0.8675
Li ×1 at 0.4988 0.0813 0.3757
Li ×1 at 0.5088 0.0746 0.8736
Li ×1 at 0.5066 0.5843 0.1227
Li ×1 at 0.4890 0.5931 0.6247
Li ×1 at 0.4869 0.4178 0.3841
Li ×1 at 0.4997 0.4179 0.8739
Li ×1 at 0.5064 0.2495 0.1221
Li ×1 at 0.5015 0.2481 0.6240
Mn ×1 at 0.0118 0.9959 0.9982
Mn ×1 at 0.9892 0.0001 0.5030
Mn ×1 at 0.0092 0.6675 0.9973
Mn ×1 at 0.9881 0.6706 0.5021
Mn ×1 at 0.0025 0.1642 0.2494
Mn ×1 at 0.0006 0.1620 0.7504
Mn ×1 at 0.9998 0.5024 0.2496
Mn ×1 at 0.9990 0.5047 0.7502
Co ×1 at 0.9876 0.3354 0.5014
Co ×1 at 0.0120 0.3314 0.9947
O ×1 at 0.7651 0.8731 0.4506
O ×1 at 0.7813 0.8703 0.9451
O ×1 at 0.2381 0.7927 0.0498
O ×1 at 0.2140 0.7981 0.5565
O ×1 at 0.7866 0.0439 0.1722
O ×1 at 0.7722 0.0489 0.6844
O ×1 at 0.2175 0.6211 0.3278
O ×1 at 0.2237 0.6207 0.8181
O ×1 at 0.7825 0.6946 0.1721
O ×1 at 0.7685 0.6951 0.6838
O ×1 at 0.2202 0.9724 0.3283
O ×1 at 0.2287 0.9702 0.8181
O ×1 at 0.7498 0.5549 0.4442
O ×1 at 0.7884 0.5373 0.9313
O ×1 at 0.2404 0.1254 0.0489
O ×1 at 0.2189 0.1189 0.5755
O ×1 at 0.7901 0.3687 0.1748
O ×1 at 0.7737 0.3704 0.7000
O ×1 at 0.2277 0.2956 0.3071
O ×1 at 0.2203 0.2968 0.8120
O ×1 at 0.7462 0.1965 0.4444
O ×1 at 0.7898 0.1998 0.9317
O ×1 at 0.2407 0.4617 0.0491
O ×1 at 0.2211 0.4741 0.5748
Volume 201.1 Å³ per formula unit, formation energy -4883 kJ/mol

### Li4Co2MnO7
Space group Cm (No. 8), 56 atoms in the conventional cell
Cell: a = 9.507 Å, b = 2.802 Å, c = 17.224 Å, β = 96.47 °
Li ×2 at 0.2269 0.5000 0.9179
Li ×2 at 0.1554 0.0000 0.7726
Li ×2 at 0.0678 0.5000 0.6423
Li ×2 at 0.4947 0.5000 0.4999
Li ×2 at 0.4229 0.0000 0.3606
Li ×2 at 0.3501 0.5000 0.2205
Li ×2 at 0.2818 0.0000 0.0850
Li ×2 at 0.3646 0.5000 0.7079
Mn ×2 at 0.0009 0.0000 0.0033
Mn ×2 at 0.4465 0.0000 0.8458
Co ×2 at 0.2820 0.0000 0.5717
Co ×2 at 0.2097 0.5000 0.4292
Co ×2 at 0.1363 0.0000 0.2898
Co ×2 at 0.0618 0.5000 0.1505
O ×2 at 0.1267 0.5000 0.0460
O ×2 at 0.0739 0.0000 0.8873
O ×2 at 0.0094 0.5000 0.7536
O ×2 at 0.4101 0.5000 0.5985
O ×2 at 0.3370 0.0000 0.4648
O ×2 at 0.2645 0.5000 0.3254
O ×2 at 0.1900 0.0000 0.1862
O ×2 at 0.3162 0.5000 0.8207
O ×2 at 0.2177 0.0000 0.6645
O ×2 at 0.1552 0.5000 0.5317
O ×2 at 0.0812 0.0000 0.3929
O ×2 at 0.0087 0.5000 0.2535
O ×2 at 0.4312 0.5000 0.1176
O ×2 at 0.3775 0.0000 0.9601
Volume 114.0 Å³ per formula unit, formation energy -2550 kJ/mol

### Li7Co3Mn2O12
Space group P1 (No. 1), 24 atoms in the conventional cell
Cell: a = 5.631 Å, b = 5.697 Å, c = 7.425 Å, α = 100.55 °, β = 100.94 °, γ = 119.58 °
Li ×1 at 0.1612 0.4858 0.6535
Li ×1 at 0.3440 0.5154 0.3466
Li ×1 at 0.6520 0.4864 0.6538
Li ×1 at 0.8559 0.5325 0.3557
Li ×1 at 0.9985 0.4962 0.0009
Li ×1 at 0.4921 0.4892 0.9923
Li ×1 at 0.1646 0.0000 0.6584
Mn ×1 at 0.0017 0.0008 0.9958
Mn ×1 at 0.4967 0.0004 0.9960
Co ×1 at 0.3334 0.0011 0.3365
Co ×1 at 0.6646 0.9968 0.6652
Co ×1 at 0.8359 0.0005 0.3369
O ×1 at 0.7505 0.7747 0.5008
O ×1 at 0.9337 0.7821 0.1749
O ×1 at 0.2752 0.7761 0.5000
O ×1 at 0.4353 0.7814 0.1713
O ×1 at 0.5983 0.7747 0.8422
O ×1 at 0.0988 0.7718 0.8539
O ×1 at 0.5827 0.2263 0.8394
O ×1 at 0.7316 0.2169 0.4940
O ×1 at 0.0626 0.2254 0.8396
O ×1 at 0.2350 0.2281 0.4819
O ×1 at 0.3988 0.2201 0.1535
O ×1 at 0.8968 0.2170 0.1571
Volume 192.4 Å³ per formula unit, formation energy -4506 kJ/mol

### Li9Co5Mn2O16
Space group C2/m (No. 12), 64 atoms in the conventional cell
Cell: a = 9.733 Å, b = 5.643 Å, c = 9.540 Å, β = 99.96 °
Li ×4 at 0.6285 0.5000 0.7698
Li ×4 at 0.8772 0.5000 0.2240
Li ×8 at 0.8801 0.7404 0.7743
Li ×2 at 0.0000 0.5000 0.0000
Mn ×4 at 0.0000 0.7502 0.5000
Co ×4 at 0.7500 0.2500 0.0000
Co ×4 at 0.7501 0.5000 0.5002
Co ×2 at 0.0000 0.0000 0.0000
O ×4 at 0.4350 0.5000 0.6092
O ×4 at 0.6853 0.5000 0.1090
O ×4 at 0.9358 0.5000 0.6109
O ×8 at 0.1842 0.2505 0.6071
O ×8 at 0.9322 0.7620 0.1129
O ×4 at 0.1931 0.5000 0.1125
Volume 258.1 Å³ per formula unit, formation energy -5713 kJ/mol